# Relaxed crystal structures (calculated, from a machine-learned potential, ±0.05 eV per atom)

AlW2SbO8
Space group P1 (No. 1), 12 atoms in the conventional cell
Cell: a = 4.875 Å, b = 5.558 Å, c = 6.013 Å, α = 98.99 °, β = 109.29 °, γ = 102.25 °
Al ×1; neighbours 5 O at 1.77–1.92 Å
Sb ×1; neighbours 4 O at 1.99–2.36 Å
W ×1; neighbours 7 O at 1.99–2.20 Å
W ×1; neighbours 6 O at 1.79–2.14 Å
O ×1; neighbours 1 Al at 1.80 Å, 1 W at 2.01 Å, 1 Sb at 2.04 Å
O ×1; neighbours 2 W at 1.82–2.06 Å
O ×1; neighbours 2 W at 1.79–2.16 Å
O ×1; neighbours 1 Al at 1.92 Å, 2 W at 2.10–2.20 Å, 1 Sb at 2.36 Å
O ×1; neighbours 1 Al at 1.77 Å, 1 Sb at 1.99 Å, 1 W at 2.20 Å
O ×1; neighbours 1 W at 1.84 Å, 1 Al at 1.84 Å
O ×1; neighbours 2 W at 1.99–2.14 Å, 1 Sb at 2.09 Å
O ×1; neighbours 1 Al at 1.85 Å, 2 W at 2.03 Å
Volume 145.7 Å³ per formula unit, formation energy -24.75 eV per formula unit

Ca3Mo2Si4O14
Space group Cc (No. 9), 92 atoms in the conventional cell
Cell: a = 17.122 Å, b = 7.557 Å, c = 9.894 Å, β = 121.98 °
Ca ×4; neighbours 8 O at 2.14–2.91 Å
Ca ×4; neighbours 8 O at 2.26–2.77 Å
Ca ×4; neighbours 8 O at 2.38–3.01 Å
Si ×4; neighbours 4 O at 1.58–1.66 Å
Si ×4; neighbours 4 O at 1.59–1.67 Å
Si ×4; neighbours 4 O at 1.59–1.67 Å
Si ×4; neighbours 4 O at 1.59–1.67 Å
Mo ×4; neighbours 6 O at 1.97–2.31 Å, 1 Mo at 2.48 Å
Mo ×4; neighbours 6 O at 1.95–2.22 Å, 1 Mo at 2.48 Å
O ×4; neighbours 1 Si at 1.61 Å, 1 Mo at 2.14 Å, 2 Ca at 2.38–2.53 Å
O ×4; neighbours 2 Mo at 2.01–2.04 Å, 2 Ca at 2.26–2.68 Å
O ×4; neighbours 1 Si at 1.59 Å, 1 Mo at 2.17 Å, 1 Ca at 2.42 Å
O ×4; neighbours 1 Si at 1.62 Å, 2 Mo at 2.22–2.31 Å, 1 Ca at 2.58 Å
O ×4; neighbours 2 Si at 1.67 Å, 2 Ca at 2.59–2.77 Å
O ×4; neighbours 1 Si at 1.61 Å, 2 Mo at 2.10 Å, 1 Ca at 2.51 Å
O ×4; neighbours 2 Si at 1.66 Å, 2 Ca at 2.64–2.91 Å
O ×4; neighbours 2 Si at 1.65 Å, 1 Ca at 2.51 Å
O ×4; neighbours 2 Mo at 1.95–1.97 Å, 2 Ca at 2.14–2.80 Å
O ×4; neighbours 1 Si at 1.59 Å, 3 Ca at 2.36–3.01 Å
O ×4; neighbours 2 Si at 1.64–1.67 Å, 1 Ca at 2.52 Å
O ×4; neighbours 1 Si at 1.58 Å, 3 Ca at 2.29–2.82 Å
O ×4; neighbours 1 Si at 1.59 Å, 1 Mo at 2.21 Å, 1 Ca at 2.45 Å
O ×4; neighbours 1 Si at 1.62 Å, 1 Mo at 2.17 Å, 2 Ca at 2.40–2.51 Å
Volume 271.4 Å³ per formula unit, formation energy -67.96 eV per formula unit

Cs2LiMnO4
Space group Cmc2_1 (No. 36), 32 atoms in the conventional cell
Cell: a = 5.945 Å, b = 11.983 Å, c = 8.128 Å
Cs ×4; neighbours 10 O at 3.02–3.72 Å
Cs ×4; neighbours 10 O at 3.02–3.90 Å
Li ×4; neighbours 4 O at 1.92–2.00 Å
Mn ×4; neighbours 4 O at 1.69–1.71 Å
O ×4; neighbours 1 Mn at 1.71 Å, 1 Li at 2.00 Å, 4 Cs at 3.02–3.11 Å
O ×4; neighbours 1 Mn at 1.71 Å, 1 Li at 1.98 Å, 4 Cs at 3.02–3.07 Å
O ×8; neighbours 1 Mn at 1.69 Å, 1 Li at 1.92 Å, 6 Cs at 3.13–3.90 Å
Volume 144.7 Å³ per formula unit, formation energy -15.44 eV per formula unit

Li2SO4
Space group P2_1/c (No. 14), 28 atoms in the conventional cell
Cell: a = 8.398 Å, b = 4.925 Å, c = 8.156 Å, β = 107.79 °
Li ×4; neighbours 4 O at 1.91–1.97 Å
Li ×4; neighbours 4 O at 1.90–1.96 Å
S ×4; neighbours 4 O at 1.47 Å
O ×4; neighbours 1 S at 1.48 Å, 2 Li at 1.90–1.95 Å
O ×4; neighbours 1 S at 1.47 Å, 2 Li at 1.96 Å
O ×4; neighbours 1 S at 1.47 Å, 2 Li at 1.94 Å
O ×4; neighbours 1 S at 1.47 Å, 2 Li at 1.91–1.96 Å
Volume 80.3 Å³ per formula unit, formation energy -15.09 eV per formula unit

Th2NCl2
Space group P4/mmm (No. 123), 5 atoms in the conventional cell
Cell: a = 3.900 Å, c = 12.891 Å
Th ×2; neighbours 1 N at 2.08 Å, 1 Cl at 2.57 Å
N ×1; neighbours 2 Th at 2.08 Å
Cl ×2; neighbours 1 Th at 2.57 Å
Volume 196.1 Å³ per formula unit, formation energy -3.28 eV per formula unit

NiV3O8
Space group P1 (No. 1), 12 atoms in the conventional cell
Cell: a = 3.791 Å, b = 6.250 Å, c = 6.286 Å, α = 105.41 °, β = 90.20 °, γ = 107.62 °
V ×1; neighbours 6 O at 1.67–2.15 Å
V ×1; neighbours 6 O at 1.61–2.30 Å
V ×1; neighbours 6 O at 1.69–2.08 Å
Ni ×1; neighbours 6 O at 1.96–2.12 Å
O ×1; neighbours 3 V at 1.92–1.97 Å
O ×1; neighbours 2 Ni at 1.96–1.98 Å, 2 V at 1.96–2.08 Å
O ×1; neighbours 2 V at 1.69–1.91 Å
O ×1; neighbours 3 V at 1.76–2.06 Å
O ×1; neighbours 2 V at 1.68–2.30 Å, 1 Ni at 1.97 Å
O ×1; neighbours 1 V at 1.61 Å, 1 Ni at 1.97 Å
O ×1; neighbours 3 V at 1.95–2.00 Å, 1 Ni at 2.08 Å
O ×1; neighbours 2 V at 1.67–2.15 Å, 1 Ni at 2.12 Å
Volume 136.3 Å³ per formula unit, formation energy -26.12 eV per formula unit

Sc2Ni7
Space group P6_3/mmc (No. 194), 36 atoms in the conventional cell
Cell: a = 4.775 Å, c = 23.654 Å
Sc ×4; neighbours 12 Ni at 2.71–2.97 Å, 4 Sc at 3.07–3.45 Å
Sc ×4; neighbours 18 Ni at 2.76–3.22 Å, 2 Sc at 3.45–3.58 Å
Ni ×2; neighbours 6 Ni at 2.40 Å, 6 Sc at 2.84 Å
Ni ×6; neighbours 8 Ni at 2.39–2.42 Å, 4 Sc at 2.98 Å
Ni ×12; neighbours 7 Ni at 2.37–2.41 Å, 5 Sc at 2.71–3.22 Å
Ni ×4; neighbours 9 Ni at 2.41–2.76 Å, 3 Sc at 2.76 Å
Ni ×4; neighbours 9 Ni at 2.40–2.76 Å, 3 Sc at 2.76 Å
Volume 116.8 Å³ per formula unit, formation energy -3.42 eV per formula unit

FePtH12Cl6O6
Space group R-3 (No. 148), 78 atoms in the conventional cell
Cell: a = 10.350 Å, c = 10.720 Å
Fe ×3; neighbours 6 O at 2.12 Å
H ×18; neighbours 1 O at 0.97 Å
H ×18; neighbours 1 O at 0.97 Å
Pt ×3; neighbours 6 Cl at 2.32 Å
Cl ×18; neighbours 1 Pt at 2.32 Å
O ×18; neighbours 2 H at 0.97 Å, 1 Fe at 2.12 Å
Volume 331.5 Å³ per formula unit, formation energy -27.32 eV per formula unit